Crystal structures of NiAl (computed, ±0.3 kcal/mol)

A) Pm-3m, 23.7 Å³ per formula unit, relative energy 0.0 kcal/mol
   Al: 8 Ni at 2.49 Å, 6 Al at 2.87 Å
   Ni: 8 Al at 2.49 Å, 6 Ni at 2.87 Å

B) R-3m, 24.7 Å³ per formula unit, relative energy 11.9 kcal/mol
   Al: 6 Ni at 2.49 Å, 6 Al at 2.71 Å
   Ni: 6 Al at 2.49 Å, 6 Ni at 2.71 Å

* * *

Crystal structures of Ni2AlSi (±7 meV/atom)

1) P2_1, 46.4 Å³ per formula unit, relative energy 0 meV/atom; a = 4.503 Å, b = 4.552 Å, c = 4.530 Å, β = 91.8 °
   Al (0.093, 0.650, 0.654): 7 Ni at 2.41–2.47 Å, 4 Si at 2.77–2.80 Å, 2 Al at 2.78 Å
   Si (0.602, 0.345, 0.840): 7 Ni at 2.30–2.48 Å, 4 Al at 2.77–2.80 Å
   Ni (0.404, 0.357, 0.344): 4 Si at 2.37–2.48 Å, 3 Al at 2.41–2.45 Å, 6 Ni at 2.70–2.87 Å
   Ni (0.886, 0.648, 0.141): 3 Si at 2.30–2.47 Å, 4 Al at 2.42–2.47 Å, 6 Ni at 2.70–2.87 Å
2) Fm-3m, 45.3 Å³ per formula unit, relative energy 43 meV/atom; a = 5.659 Å
   Al (0.000, 0.500, 0.500): 8 Ni at 2.45 Å, 6 Si at 2.83 Å
   Si (0.000, 0.000, 0.500): 8 Ni at 2.45 Å, 6 Al at 2.83 Å
   Ni (0.750, 0.250, 0.750): 4 Si at 2.45 Å, 4 Al at 2.45 Å, 6 Ni at 2.83 Å

* * *

Relaxed crystal structures (±0.05 eV per atom)

### VNi9Al2
Space group P4/mmm (No. 123), 12 atoms in the conventional cell
Cell: a = 3.544 Å, c = 10.596 Å
Al ×2 at 0.5000 0.5000 0.3353
V ×1 at 0.5000 0.5000 0.0000
Ni ×1 at 0.0000 0.0000 0.0000
Ni ×2 at 0.0000 0.0000 0.3321
Ni ×4 at 0.0000 0.5000 0.1635
Ni ×2 at 0.0000 0.5000 0.5000
Volume 133.1 Å³ per formula unit, formation energy -4.59 eV per formula unit
Same arrangement of atoms: NbNi9Al2, FeNi9Ga2

### VNi2Al
Space group P4/mmm (No. 123), 4 atoms in the conventional cell
Cell: a = 2.679 Å, c = 6.662 Å
Al ×1 at 0.5000 0.5000 0.0000
V ×1 at 0.5000 0.5000 0.5000
Ni ×2 at 0.0000 0.0000 0.2363
Volume 47.8 Å³ per formula unit, formation energy -1.50 eV per formula unit

### YNiAl
Space group P-62m (No. 189), 9 atoms in the conventional cell
Cell: a = 7.049 Å, c = 3.780 Å
Y ×3 at 0.0000 0.5832 0.0000
Al ×3 at 0.2367 0.0000 0.5000
Ni ×2 at 0.6667 0.3333 0.5000
Ni ×1 at 0.0000 0.0000 0.0000
Volume 54.2 Å³ per formula unit, formation energy -1.83 eV per formula unit
Same arrangement of atoms: PrRhSn, NdPdCd, SmCuCd, PrPdCd

* * *

Crystal structures of Li2NiAlO4 (±5 kJ/mol)

A) Pmn2_1, 81.3 Å³ per formula unit, energy above the lowest 8.9 kJ/mol; a = 6.084 Å, b = 5.456 Å, c = 4.902 Å
   Li (0.749, 0.835, 0.993): 4 O at 1.94–1.97 Å
   Al (0.000, 0.664, 0.498): 4 O at 1.77 Å
   Ni (0.000, 0.334, 0.996): 4 O at 1.85 Å
   O (0.000, 0.649, 0.859): 1 Al at 1.77 Å, 1 Ni at 1.85 Å, 2 Li at 1.94 Å
   O (0.000, 0.361, 0.373): 1 Al at 1.77 Å, 1 Ni at 1.85 Å, 2 Li at 1.95 Å
   O (0.741, 0.179, 0.894): 1 Al at 1.77 Å, 1 Ni at 1.86 Å, 2 Li at 1.94–1.97 Å
B) Pc, 82.2 Å³ per formula unit, energy above the lowest 0.0 kJ/mol; a = 4.914 Å, b = 5.320 Å, c = 7.980 Å, β = 128.0 °
   Li (0.249, 0.168, 0.752): 4 O at 1.96–1.98 Å
   Li (0.501, 0.667, 0.004): 4 O at 1.95–1.98 Å
   Al (0.757, 0.830, 0.754): 4 O at 1.76 Å
   Ni (0.001, 0.332, 0.000): 4 O at 1.84 Å
   O (0.104, 0.817, 0.742): 1 Al at 1.77 Å, 1 Ni at 1.84 Å, 2 Li at 1.95–1.98 Å
   O (0.399, 0.315, 0.022): 1 Al at 1.76 Å, 1 Ni at 1.86 Å, 2 Li at 1.96 Å
   O (0.882, 0.336, 0.483): 1 Al at 1.77 Å, 1 Ni at 1.84 Å, 2 Li at 1.97 Å
   O (0.664, 0.853, 0.265): 1 Al at 1.76 Å, 1 Ni at 1.85 Å, 2 Li at 1.98 Å
C) Pna2_1, 81.8 Å³ per formula unit, energy above the lowest 5.0 kJ/mol; a = 10.622 Å, b = 6.271 Å, c = 4.913 Å
   Li (0.835, 0.006, 0.756): 4 O at 1.94–1.97 Å
   Li (0.083, 0.244, 0.756): 4 O at 1.96–1.98 Å
   Al (0.667, 0.008, 0.261): 4 O at 1.77 Å
   Ni (0.416, 0.243, 0.259): 4 O at 1.84 Å
   O (0.337, 0.005, 0.121): 1 Al at 1.77 Å, 1 Ni at 1.84 Å, 2 Li at 1.94–1.96 Å
   O (0.826, 0.018, 0.156): 1 Al at 1.77 Å, 1 Ni at 1.85 Å, 2 Li at 1.97 Å
   O (0.083, 0.261, 0.158): 1 Al at 1.77 Å, 1 Ni at 1.85 Å, 2 Li at 1.95–1.98 Å
   O (0.406, 0.225, 0.636): 1 Al at 1.77 Å, 1 Ni at 1.86 Å, 2 Li at 1.94–1.98 Å
D) P2_1/c, 83.8 Å³ per formula unit, energy above the lowest 12.0 kJ/mol; a = 5.012 Å, b = 10.616 Å, c = 8.047 Å, β = 128.4 °
   Li (0.672, 0.167, 0.486): 4 O at 1.93–2.00 Å
   Li (0.463, 0.921, 0.262): 4 O at 1.94–2.09 Å
   Al (0.080, 0.586, 0.261): 4 O at 1.76 Å
   Ni (0.170, 0.332, 0.490): 4 O at 1.84–1.86 Å
   O (0.177, 0.662, 0.487): 1 Al at 1.76 Å, 1 Ni at 1.86 Å, 2 Li at 1.93–1.95 Å
   O (0.256, 0.167, 0.468): 1 Al at 1.77 Å, 1 Ni at 1.84 Å, 2 Li at 1.94–2.00 Å
   O (0.036, 0.928, 0.253): 1 Al at 1.76 Å, 1 Ni at 1.85 Å, 2 Li at 1.94–2.09 Å
   O (0.445, 0.593, 0.274): 1 Al at 1.77 Å, 1 Ni at 1.85 Å, 2 Li at 1.94 Å
E) C222_1, 85.3 Å³ per formula unit, energy above the lowest 12.0 kJ/mol; a = 7.334 Å, b = 7.390 Å, c = 6.293 Å
   Li (0.313, 0.000, 0.000): 4 O at 1.92–2.04 Å
   Li (0.500, 0.683, 0.250): 4 O at 1.93–2.00 Å
   Al (0.324, 0.000, 0.500): 4 O at 1.75–1.77 Å
   Ni (0.500, 0.676, 0.750): 4 O at 1.83–1.86 Å
   O (0.190, 0.011, 0.730): 1 Al at 1.75 Å, 1 Ni at 1.86 Å, 2 Li at 1.92–2.00 Å
   O (0.479, 0.817, 0.512): 1 Al at 1.77 Å, 1 Ni at 1.83 Å, 2 Li at 1.93–2.04 Å

* * *

Relaxed crystal structures (±0.03 eV per atom)

Li3NiAlO4
Space group I4_1/a (No. 88), 144 atoms in the conventional cell, origin choice 2
Cell: a = 10.089 Å, c = 13.599 Å
Li ×16 at 0.6687 0.2463 0.8166; neighbours 4 O at 1.93–1.98 Å
Li ×16 at 0.9907 0.8967 0.6774; neighbours 4 O at 1.88–2.05 Å
Li ×16 at 0.9889 0.8975 0.9459; neighbours 4 O at 1.86–2.13 Å
Al ×16 at 0.9943 0.0687 0.8074; neighbours 4 O at 1.75–1.77 Å
Ni ×16 at 0.7405 0.0030 0.5621; neighbours 4 O at 1.90–1.92 Å
O ×16 at 0.8422 0.1549 0.8043; neighbours 1 Al at 1.76 Å, 3 Li at 1.89–1.98 Å, 1 Ni at 1.92 Å
O ×16 at 0.9185 0.9104 0.8113; neighbours 1 Al at 1.77 Å, 3 Li at 1.86–1.97 Å, 1 Ni at 1.91 Å
O ×16 at 0.9267 0.9117 0.0787; neighbours 1 Al at 1.75 Å, 3 Li at 1.88–2.13 Å, 1 Ni at 1.91 Å
O ×16 at 0.0801 0.0777 0.6958; neighbours 1 Al at 1.75 Å, 1 Ni at 1.90 Å, 3 Li at 1.93–2.05 Å
Volume 86.5 Å³ per formula unit, formation energy -20.86 eV per formula unit

Li2NiAlO4
Space group Pmn2_1 (No. 31), 16 atoms in the conventional cell
Cell: a = 6.084 Å, b = 5.456 Å, c = 4.902 Å
Li ×4 at 0.7494 0.8347 0.9927; neighbours 4 O at 1.94–1.97 Å
Al ×2 at 0.0000 0.6644 0.4981; neighbours 4 O at 1.77 Å
Ni ×2 at 0.0000 0.3336 0.9964; neighbours 4 O at 1.85 Å
O ×2 at 0.0000 0.6489 0.8590; neighbours 1 Al at 1.77 Å, 1 Ni at 1.85 Å, 2 Li at 1.94 Å
O ×2 at 0.0000 0.3609 0.3731; neighbours 1 Al at 1.77 Å, 1 Ni at 1.85 Å, 2 Li at 1.95 Å
O ×4 at 0.7410 0.1795 0.8940; neighbours 1 Al at 1.77 Å, 1 Ni at 1.86 Å, 2 Li at 1.94–1.97 Å
Volume 81.3 Å³ per formula unit, formation energy -17.51 eV per formula unit